## Pb2AAl3O8 (Pn-3m), A = Nd, Sm, Eu and Gd (computed, from a machine-learned potential, ±0.03 eV/atom)

compound: Pb2NdAl3O8, Pb2SmAl3O8, Pb2EuAl3O8, Pb2GdAl3O8
a (Å): 9.490, 9.462, 9.451, 9.441
volume per formula unit (Å³): 213.6, 211.8, 211.0, 210.4
A–O distance (Å): 2.33, 2.31, 2.30, 2.29
formation energy (eV/atom): -2.865, -2.864, -2.797, -2.862

## PbZ2S4 (I-42d), Z = Ce, Pr, Nd, Gd, Tb and Dy (±3 kJ/mol per atom)

| compound | a (Å) | c (Å) | formation energy (kJ/mol) |
| --- | --- | --- | --- |
| PbCe2S4 | 8.650 | 8.629 | −1275 |
| PbPr2S4 | 8.611 | 8.576 | −1253 |
| PbNd2S4 | 8.577 | 8.544 | −1249 |
| PbGd2S4 | 8.480 | 8.448 | −1221 |
| PbTb2S4 | 8.456 | 8.415 | −1220 |
| PbDy2S4 | 8.467 | 8.372 | −1221 |

## PbEO3 (Pm-3m), E = V, Cr, Mn and Fe (±0.7 kcal/mol per atom)

- PbVO3: a 3.855 Å, volume per formula unit 57.3 Å³, formation energy -226 kcal/mol
- PbCrO3: a 3.830 Å, volume per formula unit 56.2 Å³, formation energy -186 kcal/mol
- PbMnO3: a 3.820 Å, volume per formula unit 55.7 Å³, formation energy -172 kcal/mol
- PbFeO3: a 3.849 Å, volume per formula unit 57.0 Å³, formation energy -141 kcal/mol